# Relaxed crystal structures (calculated, from a machine-learned potential, ±0.05 eV per atom)

NiH12Cl2O6
Space group C2/m (No. 12), 42 atoms in the conventional cell
Cell: a = 10.250 Å, b = 6.983 Å, c = 6.533 Å, β = 122.74 °
Ni ×2 at 0.0000 0.0000 0.5000; neighbours 4 O at 2.06 Å, 2 Cl at 2.39 Å
H ×4 at 0.7640 0.5000 0.3306; neighbours 1 O at 0.97 Å
H ×4 at 0.6824 0.5000 0.0481; neighbours 1 O at 0.97 Å
H ×8 at 0.0578 0.7332 0.2720; neighbours 1 O at 0.97 Å
H ×8 at 0.8932 0.3035 0.2199; neighbours 1 O at 0.98 Å
Cl ×4 at 0.7732 0.5000 0.6696; neighbours 1 Ni at 2.39 Å
O ×4 at 0.7829 0.5000 0.1998; neighbours 2 H at 0.97 Å
O ×8 at 0.9662 0.2010 0.2453; neighbours 2 H at 0.97 Å, 1 Ni at 2.06 Å
Volume 196.7 Å³ per formula unit, formation energy -23.71 eV per formula unit

---

NiH2Cl2O4
Space group P2_1/c (No. 14), 36 atoms in the conventional cell
Cell: a = 3.731 Å, b = 9.471 Å, c = 13.143 Å, β = 99.41 °
Ni ×4 at 0.7585 0.1519 0.7085; neighbours 5 O at 1.85–2.17 Å, 1 Cl at 2.31 Å
H ×4 at 0.6193 0.9866 0.8593; neighbours 1 O at 0.97 Å
H ×4 at 0.0221 0.9671 0.8588; neighbours 1 O at 0.98 Å
Cl ×4 at 0.6483 0.3022 0.5684; neighbours 1 Ni at 2.31 Å
Cl ×4 at 0.0481 0.3515 0.9000; neighbours 2 O at 1.50 Å
O ×4 at 0.7793 0.3287 0.8036; neighbours 1 Cl at 1.50 Å, 1 Ni at 2.08 Å
O ×4 at 0.2568 0.1467 0.7120; neighbours 2 Ni at 1.85–1.88 Å
O ×4 at 0.6937 0.9709 0.6064; neighbours 1 Cl at 1.50 Å, 1 Ni at 2.17 Å
O ×4 at 0.8273 0.0358 0.8407; neighbours 2 H at 0.97 Å, 1 Ni at 2.04 Å
Volume 114.5 Å³ per formula unit, formation energy -3.92 eV per formula unit